## Relaxed crystal structures (calculated, ±3 kJ/mol per atom)

### CoPbLaSbO6
Space group Pc (No. 7), 20 atoms in the conventional cell
Cell: a = 5.651 Å, b = 5.668 Å, c = 9.758 Å, β = 125.30 °
La ×2 at 0.2613 0.2095 0.7516
Co ×2 at 0.5027 0.2574 0.5017
Sb ×2 at 0.9999 0.2555 0.9995
Pb ×2 at 0.7487 0.2656 0.2529
O ×2 at 0.8420 0.7449 0.2579
O ×2 at 0.1781 0.7703 0.7428
O ×2 at 0.6760 0.5463 0.4559
O ×2 at 0.3050 0.9643 0.5354
O ×2 at 0.7493 0.0199 0.4620
O ×2 at 0.2370 0.4638 0.5403
Volume 127.6 Å³ per formula unit, formation energy −1989 kJ/mol

---

### Co3La4ReO12
Space group P4/mmm (No. 123), 20 atoms in the conventional cell
Cell: a = 5.465 Å, c = 7.920 Å
La ×4 at 0.5000 0.0000 0.7302
Co ×1 at 0.5000 0.5000 0.0000
Co ×1 at 0.0000 0.0000 0.5000
Co ×1 at 0.5000 0.5000 0.5000
Re ×1 at 0.0000 0.0000 0.0000
O ×2 at 0.5000 0.5000 0.7406
O ×2 at 0.0000 0.0000 0.2485
O ×4 at 0.7432 0.2568 0.5000
O ×4 at 0.2459 0.7541 0.0000
Volume 236.5 Å³ per formula unit, formation energy −4918 kJ/mol

---

### CoLa3WS3O6
Space group P6_3/m (No. 176), 28 atoms in the conventional cell
Cell: a = 9.328 Å, c = 5.491 Å
La ×6 at 0.6868 0.5951 0.7500
Co ×2 at 0.0000 0.0000 0.5000
W ×2 at 0.6667 0.3333 0.2500
S ×6 at 0.2153 0.0456 0.2500
O ×12 at 0.5249 0.3625 0.4756
Volume 206.9 Å³ per formula unit, formation energy −3624 kJ/mol
Same arrangement of atoms: La3FeWS3O6